Mixtures of solids and their lowest-energy products at 0 K (calculated, from a machine-learned potential)

BiF3 + Ru: no products of lower energy found
HBr + SrBr2: no products of lower energy found
WO3 + Rh: no products of lower energy found
LuI3 + EuI2: no products of lower energy found

* * *

4 TaCl5 + 5 Pb ⟶ 5 PbCl2 + 2 Ta2Cl5
Formation energies (eV): TaCl5 -9.05; Pb 0.00; PbCl2 -3.72; Ta2Cl5 -10.43.
ΔE = 5×(-3.72) + 2×(-10.43) − 4×(-9.05) − 5×(0.00) = -3.26 ± 0.6 eV

MnBr2 + SnBr4: no products of lower energy found

* * *

In2Se3 + PtSe2: no products of lower energy found
IrCl3 + TlCl: no products of lower energy found
MoCl6 + WCl6: no products of lower energy found
SrF2 + CoF2: no products of lower energy found
PrN + Mn3N2: no products of lower energy found
4 Sm2O3 + 12 MnO2 ⟶ O2 + 2 Sm2Mn2O7 + 4 SmMn2O5   −125 ± 18 kcal/mol
TlI3 + 2 Ag ⟶ AgI + TlAgI2   −31 ± 3 kcal/mol
Np2S5 + CaS: no products of lower energy found
ZnCl2 + Bi: no products of lower energy found
PuF4 + TbF3: no products of lower energy found